Reactions of solids, 0 K (calculated)

3 FeS + Tl2S → Tl2Fe3S4
Formation energies (kJ/mol): FeS -89.7; Tl2S -84.1; Tl2Fe3S4 -379.3.
ΔE = 1×(-379.3) − 3×(-89.7) − 1×(-84.1) ≈ -26 ± 20 kJ/mol

CuF2 + AsF5 → CuAsF7
Formation energies (kJ/mol): CuF2 -540; AsF5 -1276; CuAsF7 -1851.
ΔE = 1×(-1851) − 1×(-540) − 1×(-1276) = -35 ± 6 kJ/mol

2 CsI + ZrI4 → Cs2ZrI6
Formation energies (kJ/mol): CsI -348; ZrI4 -498; Cs2ZrI6 -1263.
ΔE = 1×(-1263) − 2×(-348) − 1×(-498) = -69 ± 6 kJ/mol

PbF4 + TlF3 → TlPbF7
Formation energies (kJ/mol): PbF4 -902.0; TlF3 -734.2; TlPbF7 -1636.6.
ΔE = 1×(-1636.6) − 1×(-902.0) − 1×(-734.2) ≈ 0 ± 6 kJ/mol

2 SiO2 + Yb2O3 → Yb2Si2O7
Formation energies (kJ/mol): SiO2 -922; Yb2O3 -1785; Yb2Si2O7 -3727.
ΔE = 1×(-3727) − 2×(-922) − 1×(-1785) = -98 ± 18 kJ/mol

Sr3N2 + 2 GaN → Sr3Ga2N4
Formation energies (kJ/mol): Sr3N2 -286; GaN -132; Sr3Ga2N4 -658.
ΔE = 1×(-658) − 1×(-286) − 2×(-132) = -108 ± 30 kJ/mol

CrF3 + MnF2 → MnCrF5
Formation energies (eV): CrF3 -11.90; MnF2 -8.97; MnCrF5 -20.75.
ΔE = 1×(-20.75) − 1×(-11.90) − 1×(-8.97) = 0.12 ± 0.05 eV

2 BaO + Sc2O3 → Ba2Sc2O5
Formation energies (eV): BaO -5.729; Sc2O3 -19.925; Ba2Sc2O5 -31.740.
ΔE = 1×(-31.740) − 2×(-5.729) − 1×(-19.925) ≈ -0.36 ± 0.15 eV

LaCl3 + 2 SrCl2 → Sr2LaCl7
Formation energies (eV): LaCl3 -11.15; SrCl2 -8.68; Sr2LaCl7 -28.16.
ΔE = 1×(-28.16) − 1×(-11.15) − 2×(-8.68) = 0.35 ± 0.07 eV

Fe2O3 + 3 Na2O = 2 Na3FeO3
Formation energies (kcal/mol): Fe2O3 −198; Na2O −99; Na3FeO3 −277.
ΔE = 2×(−277) − 1×(−198) − 3×(−99) = −59 ± 5 kcal/mol

P2O5 + MnO2 = MnP2O7
Formation energies (kcal/mol): P2O5 −363.7; MnO2 −126.7; MnP2O7 −517.1.
ΔE = 1×(−517.1) − 1×(−363.7) − 1×(−126.7) ≈ −27 ± 4 kcal/mol

2 ZnO + PtO2 = Zn2PtO4
Formation energies (kcal/mol): ZnO −84; PtO2 −40; Zn2PtO4 −212.
ΔE = 1×(−212) − 2×(−84) − 1×(−40) = −4 ± 3 kcal/mol

3 BaO + MnO2 = Ba3MnO5
Formation energies (kcal/mol): BaO −132; MnO2 −127; Ba3MnO5 −555.
ΔE = 1×(−555) − 3×(−132) − 1×(−127) = −32 ± 3 kcal/mol

3 Na2S + 2 GeS2 = Na6Ge2S7
Formation energies (kcal/mol): Na2S −89; GeS2 −30; Na6Ge2S7 −387.
ΔE = 1×(−387) − 3×(−89) − 2×(−30) = −60 ± 8 kcal/mol

Tl2S + GeS2 = Tl2GeS3
Formation energies (kcal/mol): Tl2S −20; GeS2 −30; Tl2GeS3 −61.
ΔE = 1×(−61) − 1×(−20) − 1×(−30) = −11 ± 3 kcal/mol

HfF4 + SmF3 = SmHfF7
Formation energies (kcal/mol): HfF4 −463.9; SmF3 −404.6; SmHfF7 −864.4.
ΔE = 1×(−864.4) − 1×(−463.9) − 1×(−404.6) ≈ 4 ± 1.5 kcal/mol

2 BaF2 + 3 FeF2 = Ba2Fe3F10
Formation energies (kcal/mol): BaF2 −290.1; FeF2 −170.7; Ba2Fe3F10 −1093.3.
ΔE = 1×(−1093.3) − 2×(−290.1) − 3×(−170.7) ≈ −1 ± 3 kcal/mol

3 ZnO + Nb2O5 = Zn3Nb2O8
Formation energies (kcal/mol): ZnO −84.2; Nb2O5 −458.6; Zn3Nb2O8 −716.6.
ΔE = 1×(−716.6) − 3×(−84.2) − 1×(−458.6) ≈ −5 ± 5 kcal/mol

CaI2 + TlI = TlCaI3
Formation energies (kcal/mol): CaI2 −128.42; TlI −29.51; TlCaI3 −158.45.
ΔE = 1×(−158.45) − 1×(−128.42) − 1×(−29.51) ≈ −1 ± 0.8 kcal/mol